Relaxed crystal structures (computed, ±0.05 eV/atom)

Li7Co3Mn2O12
Space group Cm (No. 8), 48 atoms in the conventional cell
Cell: a = 9.528 Å, b = 2.809 Å, c = 14.758 Å, β = 99.93 °
Li ×2 at 0.2456 0.0000 0.9140
Li ×2 at 0.2368 0.5000 0.7316
Li ×2 at 0.2546 0.0000 0.5812
Li ×2 at 0.2548 0.5000 0.4217
Li ×2 at 0.2522 0.0000 0.2583
Li ×2 at 0.2531 0.5000 0.0908
Li ×2 at 0.4981 0.5000 0.6594
Mn ×2 at 0.0014 0.0000 0.0036
Mn ×2 at 0.4924 0.0000 0.8266
Co ×2 at 0.0050 0.5000 0.5015
Co ×2 at 0.0018 0.0000 0.3338
Co ×2 at 0.0007 0.5000 0.1694
O ×2 at 0.3888 0.5000 0.8824
O ×2 at 0.3772 0.0000 0.7213
O ×2 at 0.3914 0.5000 0.5347
O ×2 at 0.3935 0.0000 0.3751
O ×2 at 0.3925 0.5000 0.2104
O ×2 at 0.3874 0.0000 0.0455
O ×2 at 0.1126 0.5000 0.9615
O ×2 at 0.1077 0.0000 0.7978
O ×2 at 0.1206 0.5000 0.6124
O ×2 at 0.1108 0.0000 0.4531
O ×2 at 0.1100 0.5000 0.2888
O ×2 at 0.1112 0.0000 0.1251
Volume 194.5 Å³ per formula unit, formation energy -1.907 eV/atom

---

GaGe3
Space group Pm-3m (No. 221), 4 atoms in the conventional cell
Cell: a = 4.200 Å
Ga ×1 at 0.0000 0.0000 0.0000
Ge ×3 at 0.0000 0.5000 0.5000
Volume 74.1 Å³ per formula unit, formation energy 0.333 eV/atom

---

CsCu3Ho2Se5
Space group Cmcm (No. 63), 44 atoms in the conventional cell
Cell: a = 4.111 Å, b = 14.520 Å, c = 17.144 Å
Cs ×4 at 0.5000 0.4380 0.7500
Ho ×8 at 0.0000 0.1915 0.5930
Cu ×4 at 0.5000 0.1538 0.7500
Cu ×8 at 0.0000 0.4162 0.9673
Se ×4 at 0.0000 0.2390 0.7500
Se ×8 at 0.0000 0.4388 0.3868
Se ×8 at 0.0000 0.1705 0.4303
Volume 255.9 Å³ per formula unit, formation energy -1.381 eV/atom

---

Li5CuP2O8
Space group Pc (No. 7), 32 atoms in the conventional cell
Cell: a = 5.280 Å, b = 6.075 Å, c = 9.789 Å, β = 90.19 °
Li ×2 at 0.8448 0.9971 0.2539
Li ×2 at 0.6739 0.2572 0.0046
Li ×2 at 0.3279 0.2550 0.7584
Li ×2 at 0.3259 0.2499 0.2529
Li ×2 at 0.1578 0.5073 0.0041
Cu ×2 at 0.6588 0.2333 0.4976
P ×2 at 0.1739 0.0098 0.0025
P ×2 at 0.8298 0.5014 0.7493
O ×2 at 0.1783 0.9986 0.3454
O ×2 at 0.9000 0.9776 0.5550
O ×2 at 0.2953 0.2018 0.5612
O ×2 at 0.3191 0.2149 0.0521
O ×2 at 0.6892 0.2974 0.8040
O ×2 at 0.6868 0.2871 0.2913
O ×2 at 0.8347 0.5027 0.0924
O ×2 at 0.1037 0.4950 0.3041
Volume 157.0 Å³ per formula unit, formation energy -2.484 eV/atom